Relaxed crystal structures (computed, ±0.03 eV per atom)

Ti5Ta24Se48
Space group R-3 (No. 148), 231 atoms in the conventional cell
Cell: a = 12.004 Å, c = 38.558 Å
Ta ×18 at 0.8272 0.1776 0.2498; neighbours 6 Se at 2.59–2.65 Å
Ta ×6 at 0.0000 0.0000 0.1743; neighbours 6 Se at 2.48–2.70 Å, 1 Ti at 2.78 Å
Ta ×18 at 0.1682 0.8246 0.2499; neighbours 6 Se at 2.55–2.61 Å
Ta ×18 at 0.5053 0.0033 0.2501; neighbours 6 Se at 2.59–2.67 Å
Ta ×6 at 0.3333 0.6667 0.2501; neighbours 6 Se at 2.59–2.61 Å
Ta ×6 at 0.0000 0.0000 0.0374; neighbours 3 Se at 2.43 Å, 1 Ti at 2.50 Å, 1 Ta at 2.88 Å
Ti ×6 at 0.0000 0.0000 0.3273; neighbours 6 Se at 2.48–2.65 Å
Ti ×6 at 0.0000 0.0000 0.1023; neighbours 3 Se at 2.45 Å, 2 Ta at 2.50–2.78 Å
Ti ×3 at 0.3333 0.6667 0.1667; neighbours 6 Se at 2.54 Å
Se ×18 at 0.4990 0.8306 0.0397; neighbours 3 Ta at 2.58–2.65 Å, 1 Ti at 2.65 Å
Se ×18 at 0.1774 0.1825 0.1325; neighbours 1 Ti at 2.45 Å, 3 Ta at 2.62–2.70 Å
Se ×18 at 0.8704 0.3376 0.3004; neighbours 3 Ta at 2.43–2.64 Å
Se ×18 at 0.1753 0.0006 0.2086; neighbours 3 Ta at 2.48–2.62 Å
Se ×18 at 0.6681 0.6633 0.0407; neighbours 3 Ta at 2.55–2.59 Å
Se ×18 at 0.3337 0.0030 0.1265; neighbours 3 Ta at 2.58–2.60 Å
Se ×18 at 0.3378 0.8365 0.2070; neighbours 1 Ti at 2.54 Å, 3 Ta at 2.57–2.61 Å
Se ×18 at 0.0025 0.1694 0.2900; neighbours 1 Ti at 2.48 Å, 2 Ta at 2.59–2.65 Å
Volume 1603.8 Å³ per formula unit, formation energy -64.52 eV per formula unit

SrMgNdWO6
Space group F-43m (No. 216), 40 atoms in the conventional cell
Cell: a = 7.835 Å
Sr ×4 at 0.7500 0.2500 0.7500; neighbours 12 O at 2.77 Å
Nd ×4 at 0.2500 0.2500 0.7500; neighbours 12 O at 2.77 Å
Mg ×4 at 0.5000 0.5000 0.0000; neighbours 6 O at 1.99 Å
W ×4 at 0.5000 0.0000 0.0000; neighbours 6 O at 1.93 Å
O ×24 at 0.2536 0.0000 0.0000; neighbours 1 W at 1.93 Å, 1 Mg at 1.99 Å, 2 Sr at 2.77 Å, 2 Nd at 2.77 Å
Volume 120.3 Å³ per formula unit, formation energy -29.75 eV per formula unit
Same arrangement of atoms: EuGaSnNbO6, NaPrHfTiO6, SrHfZrSnO6, BaEuDyMnO6

Li3SbO3
Space group P2_13 (No. 198), 28 atoms in the conventional cell
Cell: a = 7.070 Å
Li ×4 at 0.4667 0.4667 0.4667; neighbours 3 O at 1.86 Å
Li ×4 at 0.7643 0.7357 0.2643; neighbours 3 O at 2.00 Å
Li ×4 at 0.7458 0.2458 0.2542; neighbours 3 O at 2.14 Å
Sb ×4 at 0.5207 0.4793 0.9793; neighbours 3 O at 1.94 Å
O ×12 at 0.4915 0.7414 0.9032; neighbours 3 Li at 1.86–2.14 Å, 1 Sb at 1.94 Å
Volume 88.4 Å³ per formula unit, formation energy -13.03 eV per formula unit
Same arrangement of atoms: Li3BiO3